Mg6NiSnO8 polymorphs (calculated, machine-learned potential, ±10 kJ/mol)

A) P4/mmm, 163.7 Å³ per formula unit, energy above the lowest 30.4 kJ/mol
   Mg: 6 O at 2.03–2.30 Å
   Ni: 6 O at 2.02–2.17 Å
   Sn: 6 O at 2.17–2.31 Å
   O: 0 to 2 Ni at 2.02–2.17 Å, 4 to 6 Mg at 2.03–2.30 Å, 0 to 2 Sn at 2.17–2.31 Å

B) P4/mmm, 161.0 Å³ per formula unit, energy above the lowest 0.0 kJ/mol
   Mg: 6 O at 2.03–2.23 Å
   Ni: 6 O at 2.16–2.23 Å
   Sn: 6 O at 2.16–2.29 Å
   O: 2 to 6 Mg at 2.03–2.23 Å, 0 to 2 Ni at 2.16–2.23 Å, 0 to 2 Sn at 2.16–2.29 Å

* * *

Ni3Sn polymorphs (±0.6 kcal/mol)

a) Fm-3m, 50.9 Å³ per formula unit, relative energy 3.7 kcal/mol; a = 5.882 Å
   Ni (0.500, 0.000, 0.000): 8 Ni at 2.55 Å, 6 Sn at 2.94 Å
   Ni (0.750, 0.250, 0.750): 10 Ni at 2.55–2.94 Å, 4 Sn at 2.55 Å
   Sn (0.500, 0.000, 0.500): 14 Ni at 2.55–2.94 Å

b) Pmmn, 50.6 Å³ per formula unit, relative energy 1.0 kcal/mol; a = 4.242 Å, b = 5.324 Å, c = 4.479 Å; origin choice 2
   Ni (0.250, 0.498, 0.827): 8 Ni at 2.53–2.69 Å, 4 Sn at 2.59–2.61 Å
   Ni (0.750, 0.250, 0.694): 8 Ni at 2.53–2.69 Å, 4 Sn at 2.66–2.69 Å
   Sn (0.250, 0.250, 0.325): 12 Ni at 2.59–2.69 Å

c) Pm-3m, 50.7 Å³ per formula unit, relative energy 0.0 kcal/mol; a = 3.701 Å
   Ni (0.000, 0.500, 0.500): 8 Ni at 2.62 Å, 4 Sn at 2.62 Å
   Sn (0.000, 0.000, 0.000): 12 Ni at 2.62 Å

d) P6_3/mmc, 50.6 Å³ per formula unit, relative energy 0.7 kcal/mol; a = 5.261 Å, c = 4.222 Å
   Ni (0.840, 0.679, 0.250): 8 Ni at 2.53–2.73 Å, 4 Sn at 2.63 Å
   Sn (0.333, 0.667, 0.250): 12 Ni at 2.63 Å

* * *

Isostructural ANi4Sn2, A = Ce, Pr, Nd and Sm, I4/mcm (No. 140) (±1.2 kcal/mol per atom)

- CeNi4Sn2: a 7.669 Å, c 7.827 Å, volume per formula unit 115.1 Å³, A–Ni distance 3.04 Å, energy of formation -85 kcal/mol
- PrNi4Sn2: a 7.663 Å, c 7.824 Å, volume per formula unit 114.8 Å³, A–Ni distance 3.04 Å, energy of formation -82 kcal/mol
- NdNi4Sn2: a 7.642 Å, c 7.829 Å, volume per formula unit 114.3 Å³, A–Ni distance 3.04 Å, energy of formation -81 kcal/mol
- SmNi4Sn2: a 7.607 Å, c 7.842 Å, volume per formula unit 113.4 Å³, A–Ni distance 3.02 Å, energy of formation -80 kcal/mol

* * *

Relaxed crystal structures (±0.05 eV per atom)

### Li2Ni3SnO8
Space group C2/c (No. 15), 56 atoms in the conventional cell
Cell: a = 10.034 Å, b = 5.736 Å, c = 10.320 Å, β = 109.65 °
Li ×8 at 0.1860 0.7423 0.3219; neighbours 4 O at 1.90–2.11 Å
Ni ×4 at 0.2500 0.2500 0.5000; neighbours 6 O at 1.89–2.10 Å
Ni ×4 at 0.5000 0.0000 0.0000; neighbours 6 O at 1.88–2.09 Å
Ni ×4 at 0.5000 0.5000 0.5000; neighbours 6 O at 1.88 Å
Sn ×4 at 0.0000 0.7579 0.7500; neighbours 6 O at 2.03–2.07 Å
O ×8 at 0.1030 0.7484 0.1049; neighbours 3 Ni at 1.88–2.10 Å, 1 Li at 2.11 Å
O ×8 at 0.1242 0.9842 0.8980; neighbours 2 Ni at 1.88–1.90 Å, 1 Li at 1.95 Å, 1 Sn at 2.07 Å
O ×8 at 0.6221 0.9730 0.3917; neighbours 2 Ni at 1.89–1.92 Å, 1 Li at 1.91 Å, 1 Sn at 2.05 Å
O ×8 at 0.3870 0.2759 0.8796; neighbours 2 Ni at 1.88–2.09 Å, 1 Li at 1.90 Å, 1 Sn at 2.03 Å
Volume 139.8 Å³ per formula unit, formation energy -20.79 eV per formula unit

### KLiW4O12
Space group P4/mmm (No. 123), 18 atoms in the conventional cell
Cell: a = 5.418 Å, c = 7.659 Å
K ×1 at 0.5000 0.5000 0.0000; neighbours 12 O at 2.71–2.73 Å
Li ×1 at 0.0000 0.0000 0.5000
W ×4 at 0.5000 0.0000 0.7484; neighbours 6 O at 1.90–1.93 Å
O ×8 at 0.7516 0.7516 0.2532; neighbours 2 W at 1.92 Å, 1 K at 2.73 Å
O ×2 at 0.5000 0.0000 0.5000; neighbours 2 W at 1.90 Å
O ×2 at 0.5000 0.0000 0.0000; neighbours 2 W at 1.93 Å, 2 K at 2.71 Å
Volume 224.9 Å³ per formula unit, formation energy -40.04 eV per formula unit

### Mg5Si9
Space group P1 (No. 1), 28 atoms in the conventional cell
Cell: a = 6.738 Å, b = 6.861 Å, c = 13.424 Å, α = 75.79 °, β = 77.04 °, γ = 66.28 °
Mg ×1 at 0.2697 0.4291 0.3008; neighbours 5 Si at 2.73–2.84 Å, 4 Mg at 3.15–3.44 Å
Mg ×1 at 0.7642 0.7300 0.5502; neighbours 6 Si at 2.69–3.02 Å, 2 Mg at 3.02–3.06 Å
Mg ×1 at 0.9951 0.1387 0.4811; neighbours 6 Si at 2.76–2.96 Å, 4 Mg at 3.03–3.46 Å
Mg ×1 at 0.1613 0.6995 0.6371; neighbours 6 Si at 2.74–3.04 Å, 3 Mg at 3.06–3.17 Å
Mg ×1 at 0.5693 0.6099 0.4034; neighbours 6 Si at 2.62–2.91 Å, 4 Mg at 3.02–3.46 Å
Mg ×1 at 0.3221 0.2783 0.5378; neighbours 6 Si at 2.65–3.15 Å, 4 Mg at 3.03–3.30 Å
Mg ×1 at 0.3890 0.7470 0.9411; neighbours 5 Si at 2.57–2.97 Å, 2 Mg at 3.06–3.26 Å
Mg ×1 at 0.5788 0.2959 0.0689; neighbours 6 Si at 2.65–3.04 Å, 4 Mg at 3.06–3.44 Å
Mg ×1 at 0.7191 0.0117 0.8711; neighbours 5 Si at 2.65–3.13 Å, 2 Mg at 3.26–3.42 Å
Mg ×1 at 0.1858 0.1231 0.1131; neighbours 7 Si at 2.60–3.06 Å, 1 Mg at 3.20 Å
Si ×1 at 0.0254 0.3778 0.9147; neighbours 4 Si at 2.36–2.39 Å, 1 Mg at 2.97 Å
Si ×1 at 0.0613 0.5519 0.1210; neighbours 3 Si at 2.34–2.53 Å, 2 Mg at 2.74–2.84 Å
Si ×1 at 0.0676 0.1036 0.6886; neighbours 3 Si at 2.37–2.66 Å, 4 Mg at 2.72–3.13 Å
Si ×1 at 0.9083 0.9947 0.3130; neighbours 4 Si at 2.36–2.41 Å, 2 Mg at 2.93–3.06 Å
Si ×1 at 0.7263 0.0348 0.6580; neighbours 3 Si at 2.33–2.66 Å, 5 Mg at 2.72–3.13 Å
Si ×1 at 0.5141 0.9418 0.2183; neighbours 3 Si at 2.39–2.48 Å, 3 Mg at 2.60–2.91 Å
Si ×1 at 0.5519 0.5434 0.7525; neighbours 4 Si at 2.37–2.39 Å, 3 Mg at 2.97–3.04 Å
Si ×1 at 0.5955 0.5705 0.1924; neighbours 3 Si at 2.42–2.48 Å, 3 Mg at 2.73–2.87 Å
Si ×1 at 0.4242 0.9251 0.7390; neighbours 3 Si at 2.38–2.39 Å, 2 Mg at 2.69–3.15 Å
Si ×1 at 0.5396 0.0177 0.3830; neighbours 2 Si at 2.41–2.45 Å, 4 Mg at 2.67–2.86 Å
Si ×1 at 0.8875 0.9021 0.1587; neighbours 4 Si at 2.34–2.40 Å, 2 Mg at 2.84 Å
Si ×1 at 0.0050 0.0315 0.9812; neighbours 2 Si at 2.37–2.40 Å, 4 Mg at 2.57–2.87 Å
Si ×1 at 0.9369 0.4397 0.7457; neighbours 3 Si at 2.37–2.38 Å, 2 Mg at 2.74–3.02 Å
Si ×1 at 0.9059 0.3544 0.2839; neighbours 3 Si at 2.40–2.53 Å, 4 Mg at 2.71–2.96 Å
Si ×1 at 0.3862 0.3739 0.9042; neighbours 2 Si at 2.37–2.39 Å, 3 Mg at 2.65–2.73 Å
Si ×1 at 0.7774 0.6418 0.0138; neighbours 3 Si at 2.36–2.47 Å, 3 Mg at 2.72–3.04 Å
Si ×1 at 0.1422 0.7249 0.4287; neighbours 1 Si at 2.38 Å, 6 Mg at 2.62–2.93 Å
Si ×1 at 0.5904 0.4070 0.5989; neighbours 2 Si at 2.33–2.39 Å, 5 Mg at 2.65–2.96 Å
Volume 272.6 Å³ per formula unit, formation energy 2.15 eV per formula unit

### CdMn10N8
Space group C2/m (No. 12), 38 atoms in the conventional cell
Cell: a = 15.240 Å, b = 4.065 Å, c = 6.767 Å, β = 106.24 °
Mn ×4 at 0.2206 0.0000 0.1390; neighbours 3 N at 1.96–2.17 Å
Mn ×4 at 0.0470 0.0000 0.2213; neighbours 5 N at 2.04–2.21 Å
Mn ×4 at 0.3171 0.0000 0.5855; neighbours 5 N at 2.03–2.21 Å
Mn ×4 at 0.4057 0.0000 0.0462; neighbours 5 N at 2.02–2.24 Å
Mn ×4 at 0.1446 0.0000 0.6942; neighbours 4 N at 2.02–2.06 Å
Cd ×2 at 0.0000 0.5000 0.5000; neighbours 4 N at 2.31–2.33 Å
N ×4 at 0.0944 0.0000 0.9411; neighbours 6 Mn at 2.01–2.21 Å
N ×4 at 0.1798 0.0000 0.4211; neighbours 6 Mn at 2.03–2.17 Å
N ×4 at 0.3507 0.0000 0.2877; neighbours 5 Mn at 1.96–2.21 Å, 1 Cd at 2.33 Å
N ×4 at 0.4452 0.0000 0.7855; neighbours 5 Mn at 2.02–2.24 Å, 1 Cd at 2.31 Å
Volume 201.3 Å³ per formula unit, formation energy -4.74 eV per formula unit

### Li2V3SbO8
Space group R-3 (No. 148), 42 atoms in the conventional cell
Cell: a = 5.896 Å, c = 14.933 Å
Li ×6 at 0.3333 0.6667 0.7976; neighbours 4 O at 1.99–2.01 Å
V ×9 at 0.0000 0.5000 0.0000; neighbours 6 O at 1.98–2.08 Å
Sb ×3 at 0.6667 0.3333 0.8333; neighbours 6 O at 1.99 Å
O ×6 at 0.3333 0.6667 0.9323; neighbours 3 V at 1.98 Å, 1 Li at 2.01 Å
O ×18 at 0.5083 0.0308 0.7495; neighbours 1 Sb at 1.99 Å, 1 Li at 1.99 Å, 2 V at 2.02–2.08 Å
Volume 149.9 Å³ per formula unit, formation energy -32.85 eV per formula unit
Same arrangement of atoms: Li2Ni3SbO8, Li2Mn3SbO8, Li2Ni3BiO8

### Li2SrSi2N4
Space group Pa-3 (No. 205), 108 atoms in the conventional cell
Cell: a = 10.675 Å
Sr ×4 at 0.5000 0.0000 0.0000; neighbours 12 N at 2.78–3.21 Å
Sr ×8 at 0.2174 0.2174 0.2174; neighbours 12 N at 2.65–3.43 Å
Li ×24 at 0.2306 0.9731 0.1084; neighbours 4 N at 2.06–2.32 Å
Si ×24 at 0.4795 0.3704 0.2434; neighbours 4 N at 1.72–1.76 Å
N ×24 at 0.2718 0.1246 0.9917; neighbours 2 Si at 1.73–1.76 Å, 2 Li at 2.09 Å, 3 Sr at 2.67–3.43 Å
N ×24 at 0.2674 0.1250 0.4421; neighbours 2 Si at 1.72 Å, 2 Li at 2.06–2.32 Å, 3 Sr at 2.65–3.43 Å
Volume 101.4 Å³ per formula unit, formation energy -10.84 eV per formula unit

* * *

Isostructural E6Ni2Sn, E = Nd, Tb, Dy and Er, Immm (No. 71) (±0.05 eV/atom)

compound	a (Å)	b (Å)	c (Å)	volume per formula unit (Å³)	formation energy (eV/atom)
Nd6Ni2Sn	9.337	9.988	10.340	241.1	-0.379
Tb6Ni2Sn	9.218	9.627	10.172	225.7	-0.420
Dy6Ni2Sn	9.171	9.557	10.107	221.5	-0.435
Er6Ni2Sn	9.139	9.466	10.014	216.6	-0.445

* * *

Mg14NiSn polymorphs (±2 kcal/mol)

1) Pm, 343.3 Å³ per formula unit, energy above the lowest 1.2 kcal/mol; a = 6.232 Å, b = 10.010 Å, c = 6.289 Å, β = 119.0 °
   Mg: 8 to 12 Mg at 2.98–3.32 Å, 0 to 1 Ni at 2.80–3.06 Å, 0 to 2 Sn at 2.93–3.26 Å
   Ni: 1 Sn at 2.76 Å, 8 Mg at 2.80–3.06 Å
   Sn: 1 Ni at 2.76 Å, 10 Mg at 2.93–3.26 Å

2) P-6m2, 339.4 Å³ per formula unit, energy above the lowest 0.0 kcal/mol; a = 6.259 Å, c = 10.005 Å
   Mg: 10 to 12 Mg at 3.00–3.21 Å, 0 to 2 Ni at 2.95–3.13 Å, 0 to 2 Sn at 3.13–3.17 Å
   Ni: 12 Mg at 2.95–3.13 Å
   Sn: 12 Mg at 3.13–3.17 Å

* * *

Li2Ni3SnO8 polymorphs (±9 kJ/mol)

1) C2/c, 139.8 Å³ per formula unit, relative energy 16.7 kJ/mol; a = 10.034 Å, b = 5.736 Å, c = 10.320 Å, β = 109.7 °
   Li: 4 O at 1.90–2.11 Å
   Ni: 6 O at 1.88–2.10 Å
   Sn: 6 O at 2.03–2.07 Å
   O: 2 to 3 Ni at 1.88–2.10 Å, 1 Li at 1.90–2.11 Å, 0 to 1 Sn at 2.03–2.07 Å
2) Cmc2_1, 134.5 Å³ per formula unit, relative energy 0.0 kJ/mol; a = 5.609 Å, b = 10.159 Å, c = 9.438 Å
   Li: 4 O at 1.78–2.11 Å
   Ni: 6 O at 1.87–2.10 Å
   Sn: 6 O at 2.01–2.15 Å
   O: 1 Li at 1.78–2.11 Å, 2 to 3 Ni at 1.87–2.10 Å, 0 to 1 Sn at 2.01–2.15 Å
3) P-1, 140.3 Å³ per formula unit, relative energy 22.0 kJ/mol; a = 5.808 Å, b = 5.965 Å, c = 8.115 Å, α = 92.2 °, β = 90.6 °, γ = 92.6 °
   Li: 4 O at 1.86–2.23 Å
   Ni: 6 O at 1.87–2.10 Å
   Sn: 6 O at 2.02–2.08 Å
   O: 2 to 3 Ni at 1.87–2.10 Å, 1 Li at 1.86–2.23 Å, 0 to 1 Sn at 2.02–2.08 Å

* * *

Mg14NiSnO16 polymorphs (±20 kJ/mol)

1) P4/mmm, 310.5 Å³ per formula unit, energy above the lowest 15.0 kJ/mol; a = 8.523 Å, c = 4.275 Å
   Mg: 6 O at 1.97–2.22 Å
   Ni: 6 O at 2.12 Å
   Sn: 6 O at 2.14–2.29 Å
   O: 4 to 6 Mg at 1.97–2.22 Å, 0 to 2 Ni at 2.12 Å, 0 to 2 Sn at 2.14–2.29 Å

2) Pmmm, 310.3 Å³ per formula unit, energy above the lowest 0.0 kJ/mol; a = 4.273 Å, b = 8.519 Å, c = 8.524 Å
   Mg: 6 O at 1.96–2.23 Å
   Ni: 6 O at 1.99–2.18 Å
   Sn: 6 O at 2.14–2.30 Å
   O: 4 to 6 Mg at 1.96–2.23 Å, 0 to 2 Ni at 1.99–2.18 Å, 0 to 2 Sn at 2.14–2.30 Å